## Crystal structures (computed, from a machine-learned potential, ±5 kJ/mol per atom)

MgMn6O8F4
Space group P1 (No. 1), 19 atoms in the conventional cell
Cell: a = 5.554 Å, b = 5.706 Å, c = 7.733 Å, α = 97.62 °, β = 109.05 °, γ = 111.03 °
Mg ×1 at 0.5089 0.1738 0.1581; neighbours 3 F at 1.94–2.00 Å, 3 O at 1.98–2.03 Å
Mn ×1 at 0.4534 0.6824 0.1608; neighbours 4 O at 1.86–2.14 Å, 2 F at 1.99–2.26 Å
Mn ×1 at 0.0499 0.3522 0.3598; neighbours 4 O at 1.86–1.97 Å, 2 F at 2.08–2.46 Å
Mn ×1 at 0.0454 0.6765 0.6993; neighbours 4 O at 1.84–2.11 Å, 1 F at 1.96 Å
Mn ×1 at 0.4696 0.3442 0.7945; neighbours 4 O at 1.88–2.04 Å, 1 F at 2.09 Å
Mn ×1 at 0.5432 0.0095 0.5274; neighbours 4 O at 1.90–1.93 Å, 2 F at 2.16–2.35 Å
Mn ×1 at 0.9355 0.9627 0.0056; neighbours 3 O at 1.83–2.01 Å, 3 F at 2.11–2.19 Å
O ×1 at 0.3052 0.6699 0.3447; neighbours 3 Mn at 1.86–1.93 Å
O ×1 at 0.3152 0.9836 0.6701; neighbours 3 Mn at 1.89–1.95 Å
O ×1 at 0.8280 0.2152 0.0823; neighbours 2 Mn at 1.85–1.97 Å, 1 Mg at 1.99 Å
O ×1 at 0.2067 0.8081 0.9992; neighbours 3 Mn at 1.94–2.11 Å, 1 Mg at 2.03 Å
O ×1 at 0.2009 0.4679 0.6247; neighbours 3 Mn at 1.84–2.04 Å
O ×1 at 0.7279 0.3694 0.6823; neighbours 3 Mn at 1.88–1.94 Å
O ×1 at 0.7304 0.0616 0.3593; neighbours 3 Mn at 1.90–2.14 Å, 1 Mg at 1.98 Å
O ×1 at 0.6371 0.6717 0.9877; neighbours 3 Mn at 1.83–1.94 Å
F ×1 at 0.8187 0.8711 0.7076; neighbours 3 Mn at 1.96–2.16 Å
F ×1 at 0.7044 0.5378 0.3082; neighbours 1 Mg at 1.94 Å, 2 Mn at 1.99–2.46 Å
F ×1 at 0.2573 0.1359 0.2976; neighbours 1 Mg at 2.00 Å, 3 Mn at 2.08–2.35 Å
F ×1 at 0.2533 0.2681 0.9718; neighbours 1 Mg at 1.95 Å, 3 Mn at 2.09–2.26 Å
Volume 207.4 Å³ per formula unit, formation energy -4175 kJ/mol

MgScPd2
Space group Fm-3m (No. 225), 16 atoms in the conventional cell
Cell: a = 6.422 Å
Mg ×4 at 0.0000 0.5000 0.0000; neighbours 8 Pd at 2.78 Å, 6 Sc at 3.21 Å
Sc ×4 at 0.0000 0.0000 0.0000; neighbours 8 Pd at 2.78 Å, 6 Mg at 3.21 Å
Pd ×8 at 0.7500 0.7500 0.2500; neighbours 4 Sc at 2.78 Å, 4 Mg at 2.78 Å, 6 Pd at 3.21 Å
Volume 66.2 Å³ per formula unit, formation energy -325 kJ/mol
Same arrangement of atoms: MgErAg2, TiCo2Zn, MnIr2Zn, Pd2CuGa

BaSrLaBiO6
Space group I-4 (No. 82), 20 atoms in the conventional cell
Cell: a = 6.036 Å, c = 8.756 Å
Ba ×2 at 0.5000 0.5000 0.5000; neighbours 12 O at 2.82–3.44 Å
Sr ×2 at 0.0000 0.5000 0.7500; neighbours 6 O at 2.32–2.42 Å
La ×2 at 0.0000 0.0000 0.5000; neighbours 8 O at 2.45–3.02 Å
Bi ×2 at 0.0000 0.5000 0.2500; neighbours 6 O at 2.06–2.09 Å
O ×4 at 0.0000 0.5000 0.4853; neighbours 1 Bi at 2.06 Å, 1 Sr at 2.32 Å, 2 Ba at 3.02 Å, 2 La at 3.02 Å
O ×8 at 0.8102 0.8507 0.7247; neighbours 1 Bi at 2.09 Å, 1 Sr at 2.42 Å, 1 La at 2.45 Å, 2 Ba at 2.82–3.44 Å
Volume 159.5 Å³ per formula unit, formation energy -2463 kJ/mol

Pm2Se3
Space group I-42d (No. 122), 80 atoms in the conventional cell
Cell: a = 8.754 Å, c = 26.273 Å
Pm ×16 at 0.7418 0.6339 0.2104; neighbours 8 Se at 2.90–3.24 Å
Pm ×8 at 0.0000 0.0000 0.1664; neighbours 8 Se at 2.92–3.11 Å
Pm ×8 at 0.3803 0.7500 0.1250; neighbours 8 Se at 2.93–3.18 Å
Se ×16 at 0.9285 0.3247 0.1833; neighbours 6 Pm at 2.94–3.24 Å
Se ×16 at 0.6803 0.9271 0.1462; neighbours 5 Pm at 2.90–3.12 Å
Se ×16 at 0.4204 0.8258 0.0162; neighbours 5 Pm at 2.90–3.11 Å
Volume 125.8 Å³ per formula unit, formation energy -1070 kJ/mol
Same arrangement of atoms: Sm2S3, Ac2S3, Pu2S3, Pu2Se3

VPNO5
Space group Pnn2 (No. 34), 64 atoms in the conventional cell
Cell: a = 10.644 Å, b = 12.559 Å, c = 6.069 Å
V ×4 at 0.7685 0.6090 0.2580; neighbours 6 O at 1.61–2.25 Å
V ×4 at 0.5049 0.7413 0.4787; neighbours 6 O at 1.59–2.24 Å
P ×2 at 0.0000 0.0000 0.9067; neighbours 4 O at 1.50–1.58 Å
P ×4 at 0.7390 0.6918 0.7637; neighbours 4 O at 1.53 Å
P ×2 at 0.0000 0.5000 0.0795; neighbours 4 O at 1.51–1.57 Å
N ×4 at 0.7729 0.9054 0.3449; neighbours 1 N at 1.10 Å
N ×4 at 0.2248 0.5909 0.6850; neighbours 1 N at 1.10 Å
O ×4 at 0.7140 0.6194 0.9624; neighbours 1 P at 1.53 Å, 1 V at 1.89 Å
O ×4 at 0.8542 0.7611 0.8095; neighbours 1 P at 1.53 Å, 1 V at 1.91 Å
O ×4 at 0.7610 0.6187 0.5643; neighbours 1 P at 1.54 Å, 1 V at 1.86 Å
O ×4 at 0.6228 0.7605 0.7126; neighbours 1 P at 1.54 Å, 1 V at 1.91 Å
O ×4 at 0.8808 0.0123 0.7772; neighbours 1 P at 1.50 Å, 1 V at 2.00 Å
O ×4 at 0.9847 0.8987 0.0577; neighbours 1 P at 1.58 Å, 1 V at 1.84 Å
O ×4 at 0.8809 0.5028 0.2307; neighbours 1 P at 1.57 Å, 1 V at 1.80 Å
O ×4 at 0.8634 0.7082 0.2310; neighbours 2 V at 1.61–2.24 Å
O ×4 at 0.6042 0.7207 0.2874; neighbours 2 V at 1.59–2.25 Å
O ×4 at 0.5032 0.8989 0.4458; neighbours 1 P at 1.51 Å, 1 V at 1.99 Å
Volume 101.4 Å³ per formula unit, formation energy -1575 kJ/mol

Li6Bi5O14
Space group Cc (No. 9), 100 atoms in the conventional cell
Cell: a = 10.745 Å, b = 11.894 Å, c = 10.412 Å, β = 90.51 °
Li ×4 at 0.2258 0.5779 0.0243; neighbours 4 O at 1.95–2.09 Å
Li ×4 at 0.1475 0.6527 0.4916; neighbours 4 O at 1.80–2.17 Å
Li ×4 at 0.9982 0.0021 0.0433; neighbours 4 O at 1.81–2.00 Å
Li ×4 at 0.9961 0.2745 0.5675; neighbours 4 O at 1.82–2.44 Å
Li ×4 at 0.8600 0.3373 0.9919; neighbours 4 O at 1.81–2.32 Å
Li ×4 at 0.7759 0.5800 0.0207; neighbours 4 O at 1.92–2.13 Å
Bi ×4 at 0.3498 0.5867 0.7674; neighbours 6 O at 2.05–2.14 Å
Bi ×4 at 0.6852 0.3159 0.7664; neighbours 6 O at 2.17–2.35 Å
Bi ×4 at 0.9948 0.4653 0.7600; neighbours 4 O at 2.01–2.89 Å
Bi ×4 at 0.3085 0.3175 0.7694; neighbours 6 O at 2.08–2.17 Å
Bi ×4 at 0.6531 0.4116 0.2624; neighbours 6 O at 2.07–2.14 Å
O ×4 at 0.3647 0.4439 0.6436; neighbours 2 Li at 1.89–1.95 Å, 2 Bi at 2.09–2.14 Å
O ×4 at 0.2623 0.5378 0.3828; neighbours 2 Li at 2.06–2.17 Å, 2 Bi at 2.13–2.15 Å
O ×4 at 0.2119 0.2123 0.8992; neighbours 2 Li at 2.00–2.13 Å, 2 Bi at 2.12–2.14 Å
O ×4 at 0.2036 0.6526 0.6632; neighbours 1 Li at 1.88 Å, 2 Bi at 2.06–2.23 Å
O ×4 at 0.1343 0.3556 0.6713; neighbours 2 Li at 1.99–2.07 Å, 2 Bi at 2.17–2.20 Å
O ×4 at 0.9990 0.8612 0.1482; neighbours 2 Li at 1.82–2.00 Å, 2 Bi at 2.12 Å
O ×4 at 0.0008 0.4060 0.9404; neighbours 2 Li at 1.80 Å, 1 Bi at 2.01 Å
O ×4 at 0.9842 0.7796 0.8421; neighbours 2 Bi at 2.08–2.35 Å, 1 Li at 2.44 Å
O ×4 at 0.0037 0.9473 0.3791; neighbours 1 Li at 1.81 Å, 2 Bi at 2.05 Å
O ×4 at 0.8659 0.3510 0.6685; neighbours 2 Li at 1.98 Å, 2 Bi at 2.16–2.24 Å
O ×4 at 0.7958 0.3343 0.1605; neighbours 1 Li at 1.89 Å, 2 Bi at 2.09–2.14 Å
O ×4 at 0.2873 0.7057 0.9033; neighbours 2 Li at 1.97–2.09 Å, 2 Bi at 2.12–2.22 Å
O ×4 at 0.7509 0.4713 0.8737; neighbours 2 Li at 2.02–2.32 Å, 3 Bi at 2.09–2.89 Å
O ×4 at 0.6405 0.4521 0.6349; neighbours 2 Li at 1.88–1.92 Å, 2 Bi at 2.10–2.17 Å
Volume 332.6 Å³ per formula unit, formation energy -3210 kJ/mol


Cu3Al2Si3O12
Space group P1 (No. 1), 80 atoms in the conventional cell
Cell: a = 9.907 Å, b = 9.963 Å, c = 10.013 Å, α = 109.53 °, β = 109.22 °, γ = 109.23 °
Al: neighbours 6 O at 1.80–1.98 Å
Cu: neighbours 5 to 6 O at 1.98–2.46 Å
Si: neighbours 4 O at 1.61–1.68 Å
O: neighbours 1 Si at 1.61–1.68 Å, 1 Al at 1.80–1.98 Å, 0 to 2 Cu at 1.98–2.46 Å
Volume 191.2 Å³ per formula unit, formation energy -4745 kJ/mol

Sm4Al
Space group P-1 (No. 2), 10 atoms in the conventional cell
Cell: a = 6.170 Å, b = 6.374 Å, c = 8.381 Å, α = 69.71 °, β = 69.89 °, γ = 82.48 °
Sm ×2 at 0.0247 0.5189 0.2743
Sm ×2 at 0.4469 0.7581 0.3752
Sm ×2 at 0.6023 0.3030 0.1837
Sm ×2 at 0.8057 0.9032 0.9271
Al ×2 at 0.8536 0.9085 0.4547
Volume 145.2 Å³ per formula unit, formation energy -79 kJ/mol

NiBi2O6
Space group P4_2/mnm (No. 136), 18 atoms in the conventional cell
Cell: a = 4.789 Å, c = 9.659 Å
Ni ×2 at 0.5000 0.5000 0.0000
Bi ×4 at 0.5000 0.5000 0.3331
O ×4 at 0.6985 0.3015 0.5000
O ×8 at 0.6911 0.3089 0.1639
Volume 110.7 Å³ per formula unit, formation energy -816 kJ/mol

Li7VO5F
Space group P1 (No. 1), 14 atoms in the conventional cell
Cell: a = 5.470 Å, b = 5.502 Å, c = 5.838 Å, α = 62.65 °, β = 62.83 °, γ = 60.37 °
Li ×1 at 0.1189 0.7335 0.2306
Li ×1 at 0.6861 0.4553 0.3578
Li ×1 at 0.5586 0.8421 0.9517
Li ×1 at 0.2271 0.1988 0.1053
Li ×1 at 0.3035 0.6097 0.7129
Li ×1 at 0.4203 0.0458 0.4472
Li ×1 at 0.9449 0.9528 0.5477
V ×1 at 0.8733 0.2403 0.8917
O ×1 at 0.3632 0.8021 0.3320
O ×1 at 0.2213 0.9322 0.8343
O ×1 at 0.9295 0.5577 0.8276
O ×1 at 0.7776 0.1170 0.2603
O ×1 at 0.6097 0.2292 0.7978
F ×1 at 0.0680 0.3879 0.3504
Volume 129.5 Å³ per formula unit, formation energy -3162 kJ/mol